# Crystal structures of CoPr3Br3 (computed, machine-learned potential, ±7 meV/atom)

A) I4_132, 198.7 Å³ per formula unit, relative energy 2 meV/atom
   Pr: 4 Br at 3.07–3.11 Å
   Br: 4 Pr at 3.07–3.11 Å

B) I4_122, 199.3 Å³ per formula unit, relative energy 0 meV/atom
   Pr: 4 Br at 3.07–3.12 Å
   Pr: 4 Br at 3.02–3.13 Å
   Br: 4 Pr at 3.02–3.13 Å
   Br: 4 Pr at 3.07–3.11 Å

---

# Crystal structures of CoPrO3 (±0.8 kcal/mol)

1) Pnma, 53.5 Å³ per formula unit, relative energy 0.0 kcal/mol; a = 5.331 Å, b = 7.529 Å, c = 5.331 Å
   Pr (0.539, 0.750, 0.493): 12 O at 2.33–3.20 Å
   Co (0.500, 0.500, 0.000): 6 O at 1.92 Å
   O (0.212, 0.461, 0.789): 2 Co at 1.93 Å, 4 Pr at 2.35–3.20 Å
   O (0.009, 0.250, 0.427): 2 Co at 1.92 Å, 4 Pr at 2.33–3.03 Å

2) Pm-3m, 52.4 Å³ per formula unit, relative energy 9.5 kcal/mol; a = 3.743 Å
   Pr (0.500, 0.500, 0.500): 12 O at 2.65 Å
   Co (0.000, 0.000, 0.000): 6 O at 1.87 Å
   O (0.500, 0.000, 0.000): 2 Co at 1.87 Å, 4 Pr at 2.65 Å

---

# Crystal structures of CoPt (±0.3 kcal/mol)

A) P4/mmm, 26.3 Å³ per formula unit, relative energy 0.0 kcal/mol; a = 2.673 Å, c = 3.677 Å
   Co (0.000, 0.000, 0.000): 8 Pt at 2.64 Å, 4 Co at 2.67 Å
   Pt (0.500, 0.500, 0.500): 8 Co at 2.64 Å, 4 Pt at 2.67 Å
B) R-3m, 26.5 Å³ per formula unit, relative energy 3.3 kcal/mol; a = 2.679 Å, c = 12.779 Å
   Co (0.000, 0.000, 0.000): 6 Pt at 2.63 Å, 6 Co at 2.68 Å
   Pt (0.667, 0.333, 0.833): 6 Co at 2.63 Å, 6 Pt at 2.68 Å